## Crystal structure (calculated, ±0.7 kcal/mol per atom)

K2Se2O7
Space group C2/c (No. 15), 44 atoms in the conventional cell
Cell: a = 12.710 Å, b = 7.474 Å, c = 7.414 Å, β = 93.89 °
K ×8 at 0.3544 0.1458 0.6334; neighbours 9 O at 2.71–3.53 Å
Se ×8 at 0.3941 0.6778 0.6276; neighbours 4 O at 1.60–1.78 Å
O ×8 at 0.4456 0.8002 0.4775; neighbours 1 Se at 1.61 Å, 3 K at 2.75–3.09 Å
O ×8 at 0.3367 0.7992 0.7716; neighbours 1 Se at 1.61 Å, 3 K at 2.71–2.82 Å
O ×8 at 0.8263 0.0096 0.5519; neighbours 1 Se at 1.60 Å, 3 K at 2.80–3.53 Å
O ×4 at 0.5000 0.5655 0.7500; neighbours 2 Se at 1.78 Å
Volume 175.7 Å³ per formula unit, formation energy -334 kcal/mol